Relaxed crystal structures (calculated, from a machine-learned potential, ±0.03 eV/atom)

MgCo3MnO8
Space group R-3m (No. 166), 39 atoms in the conventional cell
Cell: a = 5.578 Å, c = 14.401 Å
Mg ×3 at 0.6667 0.3333 0.8333
Mn ×3 at 0.3333 0.6667 0.6667
Co ×9 at 0.8333 0.1667 0.6667
O ×18 at 0.9961 0.4981 0.7367
O ×6 at 0.0000 0.0000 0.7308
Volume 129.3 Å³ per formula unit, formation energy -1.605 eV/atom
Same arrangement of atoms: LiCo3MnO8, LiCo3NiO8, LiTi3VO8, MgCo3FeO8

MgCoMn2O6
Space group Cm (No. 8), 20 atoms in the conventional cell
Cell: a = 12.536 Å, b = 2.854 Å, c = 5.599 Å, β = 101.61 °
Mg ×2 at 0.1754 0.5000 0.8449
Mn ×2 at 0.4917 0.5000 0.0253
Mn ×2 at 0.3476 0.0000 0.6119
Co ×2 at 0.1593 0.5000 0.3444
O ×2 at 0.0009 0.5000 0.2512
O ×2 at 0.1692 0.0000 0.5781
O ×2 at 0.3432 0.5000 0.8618
O ×2 at 0.1492 0.0000 0.1080
O ×2 at 0.3125 0.5000 0.3892
O ×2 at 0.0096 0.5000 0.8089
Volume 98.1 Å³ per formula unit, formation energy -1.930 eV/atom

MgCo4Mn2O12
Space group P1 (No. 1), 19 atoms in the conventional cell
Cell: a = 4.851 Å, b = 4.852 Å, c = 9.379 Å, α = 85.37 °, β = 80.12 °, γ = 60.02 °
Mg ×1 at 0.7496 0.6722 0.7472
Mn ×1 at 0.9934 0.0098 0.0106
Mn ×1 at 0.4975 0.0103 0.4824
Co ×1 at 0.3271 0.3431 0.0096
Co ×1 at 0.8330 0.3386 0.4855
Co ×1 at 0.1681 0.6739 0.4855
Co ×1 at 0.6546 0.6767 0.0267
O ×1 at 0.1970 0.0052 0.3848
O ×1 at 0.3785 0.9925 0.9045
O ×1 at 0.6222 0.0216 0.1155
O ×1 at 0.9684 0.3366 0.1151
O ×1 at 0.7955 0.9979 0.5963
O ×1 at 0.1199 0.3509 0.5962
O ×1 at 0.5343 0.3428 0.3849
O ×1 at 0.6961 0.3574 0.9045
O ×1 at 0.0134 0.6752 0.9045
O ×1 at 0.2835 0.6753 0.1151
O ×1 at 0.4729 0.6755 0.5963
O ×1 at 0.8700 0.6695 0.3848
Volume 188.3 Å³ per formula unit, formation energy -1.515 eV/atom

MgCoMn3O8
Space group R-3m (No. 166), 39 atoms in the conventional cell
Cell: a = 5.755 Å, c = 14.681 Å
Mg ×3 at 0.3333 0.6667 0.1667
Mn ×9 at 0.6667 0.8333 0.3333
Co ×3 at 0.6667 0.3333 0.3333
O ×18 at 0.6400 0.8200 0.0699
O ×6 at 0.6667 0.3333 0.0666
Volume 140.3 Å³ per formula unit, formation energy -1.944 eV/atom
Same arrangement of atoms: MgMn3VO8, LiTi3VO8

MgCoMnO4
Space group P2/m (No. 10), 7 atoms in the conventional cell
Cell: a = 5.071 Å, b = 2.789 Å, c = 5.639 Å, β = 98.92 °
Mg ×1 at 0.5000 0.5000 0.0000
Mn ×1 at 0.5000 0.0000 0.5000
Co ×1 at 0.0000 0.5000 0.0000
O ×2 at 0.7945 0.0000 0.1139
O ×2 at 0.3403 0.5000 0.3039
Volume 78.8 Å³ per formula unit, formation energy -1.860 eV/atom

MgCoMn3O8
Space group C2/m (No. 12), 26 atoms in the conventional cell
Cell: a = 10.009 Å, b = 5.693 Å, c = 5.569 Å, β = 121.54 °
Mg ×2 at 0.0000 0.0000 0.0000
Mn ×4 at 0.2500 0.7500 0.0000
Mn ×2 at 0.5000 0.0000 0.5000
Co ×2 at 0.5000 0.0000 0.0000
O ×4 at 0.2371 0.0000 0.2099
O ×4 at 0.2742 0.0000 0.7971
O ×8 at 0.4739 0.2293 0.2222
Volume 135.2 Å³ per formula unit, formation energy -1.943 eV/atom

MgCoMn2O6
Space group P1 (No. 1), 10 atoms in the conventional cell
Cell: a = 2.892 Å, b = 5.982 Å, c = 6.337 Å, α = 103.96 °, β = 102.56 °, γ = 93.38 °
Mg ×1 at 0.6661 0.8329 0.3358
Mn ×1 at 0.0104 0.0050 0.9854
Mn ×1 at 0.6689 0.3385 0.3404
Co ×1 at 0.3198 0.6630 0.6722
O ×1 at 0.4874 0.7903 0.9913
O ×1 at 0.7847 0.4520 0.6487
O ×1 at 0.1869 0.0755 0.3091
O ×1 at 0.8475 0.8799 0.6765
O ×1 at 0.1417 0.5904 0.3524
O ×1 at 0.5451 0.2152 0.0145
Volume 103.1 Å³ per formula unit, formation energy -1.953 eV/atom

MgCo5MnO12
Space group P1 (No. 1), 19 atoms in the conventional cell
Cell: a = 4.842 Å, b = 4.842 Å, c = 9.331 Å, α = 80.27 °, β = 84.84 °, γ = 60.00 °
Mg ×1 at 0.6580 0.7559 0.7458
Mn ×1 at 0.9876 0.0049 0.0109
Co ×1 at 0.6615 0.1744 0.4839
Co ×1 at 0.6541 0.6664 0.0270
Co ×1 at 0.3210 0.3385 0.0101
Co ×1 at 0.3264 0.8394 0.4839
Co ×1 at 0.9967 0.5042 0.4839
O ×1 at 0.6558 0.0233 0.9042
O ×1 at 0.6504 0.2966 0.1165
O ×1 at 0.3367 0.1273 0.5947
O ×1 at 0.6601 0.4807 0.5946
O ×1 at 0.3296 0.5371 0.3866
O ×1 at 0.9961 0.2038 0.3866
O ×1 at 0.6629 0.8706 0.3855
O ×1 at 0.3380 0.7056 0.9042
O ×1 at 0.9735 0.3878 0.9042
O ×1 at 0.3116 0.9816 0.1164
O ×1 at 0.9967 0.6354 0.1165
O ×1 at 0.9833 0.8040 0.5946
Volume 186.7 Å³ per formula unit, formation energy -1.384 eV/atom